Crystal structure (calculated, ±0.7 kcal/mol per atom)

### Hg2W2O7
Space group P-1 (No. 2), 22 atoms in the conventional cell
Cell: a = 7.124 Å, b = 7.181 Å, c = 8.088 Å, α = 115.92 °, β = 92.45 °, γ = 115.44 °
Hg ×2 at 0.1774 0.3057 0.6284; neighbours 2 O at 2.10–2.65 Å, 1 Hg at 2.52 Å
Hg ×2 at 0.3697 0.1997 0.3777; neighbours 2 O at 2.12–2.69 Å, 1 Hg at 2.52 Å
W ×2 at 0.3105 0.0076 0.8778; neighbours 6 O at 1.72–2.24 Å
W ×2 at 0.1807 0.4968 0.1328; neighbours 6 O at 1.73–2.19 Å
O ×2 at 0.1013 0.8322 0.9463; neighbours 2 W at 1.78–2.13 Å
O ×2 at 0.0245 0.3912 0.8434; neighbours 2 W at 1.93–2.19 Å, 1 Hg at 2.10 Å
O ×2 at 0.4654 0.8332 0.8366; neighbours 2 W at 1.94–2.24 Å, 1 Hg at 2.12 Å
O ×2 at 0.1800 0.8935 0.6432; neighbours 1 W at 1.72 Å, 1 Hg at 2.65 Å
O ×2 at 0.7114 0.7117 0.9969; neighbours 2 W at 1.90 Å
O ×2 at 0.2407 0.5419 0.3611; neighbours 1 W at 1.73 Å, 1 Hg at 2.69 Å
O ×2 at 0.5945 0.2451 0.8476; neighbours 2 W at 1.79–2.12 Å
Volume 161.1 Å³ per formula unit, formation energy -438 kcal/mol


Crystal structure (±5 kJ/mol per atom)

### RhH9N3Cl3
Space group P2_1/m (No. 11), 32 atoms in the conventional cell
Cell: a = 5.422 Å, b = 9.668 Å, c = 6.622 Å, β = 95.38 °
H ×4 at 0.0616 0.6260 0.5962
H ×4 at 0.2694 0.5105 0.6779
H ×4 at 0.2735 0.5746 0.4495
H ×4 at 0.3559 0.6645 0.0542
H ×2 at 0.1157 0.7500 0.9454
Rh ×2 at 0.4807 0.7500 0.7113
N ×4 at 0.2435 0.5992 0.5951
N ×2 at 0.3043 0.7500 0.9705
Cl ×2 at 0.6796 0.7500 0.4072
Cl ×4 at 0.7480 0.5760 0.8518
Volume 172.8 Å³ per formula unit, formation energy −913 kJ/mol